## Li2Mn3GaO8 polymorphs (computed, ±2 kcal/mol)

1) C2/m, 137.4 Å³ per formula unit, energy above the lowest 0.2 kcal/mol; a = 10.094 Å, b = 5.685 Å, c = 5.771 Å, β = 123.9 °
   Li: 4 O at 1.92–2.01 Å
   Mn: 6 O at 1.90–2.16 Å
   Ga: 6 O at 1.97–2.00 Å
   O: 2 to 3 Mn at 1.90–2.16 Å, 1 Li at 1.92–2.01 Å, 0 to 1 Ga at 1.97–2.00 Å
2) P2/c, 137.2 Å³ per formula unit, energy above the lowest 0.0 kcal/mol; a = 5.789 Å, b = 5.846 Å, c = 9.938 Å, β = 125.3 °
   Li: 4 O at 1.92–1.98 Å
   Mn: 6 O at 1.90–2.14 Å
   Ga: 6 O at 1.97–1.99 Å
   O: 2 to 3 Mn at 1.90–2.14 Å, 1 Li at 1.92–1.98 Å, 0 to 1 Ga at 1.97–1.99 Å
3) C2/c, 136.9 Å³ per formula unit, energy above the lowest 1.1 kcal/mol; a = 9.916 Å, b = 5.843 Å, c = 9.983 Å, β = 108.8 °
   Li: 4 O at 1.92–1.97 Å
   Mn: 6 O at 1.90–2.12 Å
   Ga: 6 O at 1.97–1.99 Å
   O: 2 to 3 Mn at 1.90–2.12 Å, 1 Li at 1.92–1.97 Å, 0 to 1 Ga at 1.97–1.99 Å

## Mg14MnGa polymorphs (±10 kJ/mol)

a) P-6m2, 344.6 Å³ per formula unit, energy above the lowest 0.0 kJ/mol; a = 6.273 Å, c = 10.111 Å
   Mg: 10 to 12 Mg at 3.07–3.20 Å, 0 to 2 Mn at 3.09–3.14 Å, 0 to 2 Ga at 3.09–3.14 Å
   Mn: 12 Mg at 3.09–3.14 Å
   Ga: 12 Mg at 3.09–3.14 Å

b) Amm2, 345.2 Å³ per formula unit, energy above the lowest 0.6 kJ/mol; a = 10.152 Å, b = 6.266 Å, c = 10.852 Å
   Mg: 8 to 12 Mg at 3.06–3.21 Å, 0 to 2 Mn at 3.02–3.18 Å, 0 to 2 Ga at 3.02–3.16 Å
   Mn: 10 Mg at 3.02–3.18 Å, 2 Ga at 3.13 Å
   Ga: 10 Mg at 3.02–3.16 Å, 2 Mn at 3.13 Å

## GaMo4Se8 polymorphs (±2 kcal/mol)

a) R3m, 261.0 Å³ per formula unit, relative energy 0.0 kcal/mol; a = 7.221 Å, c = 17.339 Å
   Ga: 4 Se at 2.40 Å
   Mo: 6 Se at 2.45–2.74 Å, 1 to 3 Mo at 2.81 Å
   Se: 0 to 1 Ga at 2.40 Å, 3 Mo at 2.45–2.74 Å

b) P1, 278.4 Å³ per formula unit, relative energy 119.3 kcal/mol; a = 6.354 Å, b = 6.758 Å, c = 6.770 Å, α = 88.1 °, β = 73.5 °, γ = 87.1 °
   Ga: 4 Se at 2.41–2.50 Å
   Mo: 4 to 6 Se at 2.34–2.86 Å, 2 to 3 Mo at 2.60–2.81 Å
   Se: 0 to 1 Ga at 2.41–2.50 Å, 2 to 3 Mo at 2.34–2.86 Å